Crystal structures (calculated, from a machine-learned potential, ±0.7 kcal/mol per atom)

### Bi2O3
Space group P1 (No. 1), 160 atoms in the conventional cell
Cell: a = 8.821 Å, b = 8.862 Å, c = 36.369 Å, α = 94.40 °, β = 94.55 °, γ = 109.60 °
Bi: neighbours 3 to 5 O at 2.04–2.92 Å
O: neighbours 2 to 4 Bi at 2.04–2.92 Å
Volume 82.9 Å³ per formula unit, formation energy -134 kcal/mol

### Bi2O3
Space group Cc (No. 9), 80 atoms in the conventional cell
Cell: a = 15.783 Å, b = 11.135 Å, c = 11.046 Å, β = 134.31 °
Bi ×4 at 0.7552 0.2696 0.5206; neighbours 6 O at 2.16–2.90 Å
Bi ×4 at 0.2285 0.2593 0.4792; neighbours 5 O at 2.08–2.49 Å
Bi ×4 at 0.2652 0.5180 0.7669; neighbours 4 O at 2.08–2.40 Å
Bi ×4 at 0.2564 0.0039 0.7557; neighbours 5 O at 2.13–2.61 Å
Bi ×4 at 0.0174 0.9995 0.7663; neighbours 6 O at 2.13–2.85 Å
Bi ×4 at 0.9897 0.4867 0.2620; neighbours 5 O at 2.04–2.92 Å
Bi ×4 at 0.0013 0.2575 0.5084; neighbours 5 O at 2.04–2.83 Å
Bi ×4 at 0.5173 0.7507 0.0144; neighbours 7 O at 2.11–2.92 Å
O ×4 at 0.8835 0.9325 0.2498; neighbours 4 Bi at 2.08–2.92 Å
O ×4 at 0.6490 0.8416 0.0370; neighbours 4 Bi at 2.16–2.92 Å
O ×4 at 0.6799 0.6359 0.2989; neighbours 4 Bi at 2.08–2.77 Å
O ×4 at 0.8890 0.4225 0.5380; neighbours 4 Bi at 2.04–2.73 Å
O ×4 at 0.0711 0.6353 0.7105; neighbours 3 Bi at 2.11–2.46 Å
O ×4 at 0.8560 0.6325 0.6863; neighbours 4 Bi at 2.11–2.83 Å
O ×4 at 0.6528 0.4093 0.5067; neighbours 4 Bi at 2.17–2.83 Å
O ×4 at 0.3707 0.3570 0.9325; neighbours 2 Bi at 2.04–2.25 Å
O ×4 at 0.5701 0.3517 0.9317; neighbours 3 Bi at 2.15–2.49 Å
O ×4 at 0.1172 0.8134 0.2555; neighbours 3 Bi at 2.11–2.67 Å
O ×4 at 0.8858 0.6158 0.3122; neighbours 4 Bi at 2.13–2.64 Å
O ×4 at 0.8440 0.8610 0.4672; neighbours 4 Bi at 2.10–2.85 Å
Volume 86.8 Å³ per formula unit, formation energy -132 kcal/mol

### Bi2O3
Space group P31c (No. 159), 20 atoms in the conventional cell
Cell: a = 7.697 Å, c = 6.003 Å
Bi ×6 at 0.6547 0.8021 0.7607; neighbours 5 O at 2.10–2.39 Å
Bi ×2 at 0.6667 0.3333 0.7535; neighbours 6 O at 2.12–2.86 Å
O ×6 at 0.5024 0.5799 0.4562; neighbours 3 Bi at 2.12–2.39 Å
O ×6 at 0.2499 0.1314 0.6409; neighbours 4 Bi at 2.10–2.86 Å
Volume 77.0 Å³ per formula unit, formation energy -134 kcal/mol

### Bi2O3
Space group Pbcn (No. 60), 20 atoms in the conventional cell
Cell: a = 12.155 Å, b = 5.043 Å, c = 5.435 Å
Bi ×8 at 0.6236 0.2140 0.0575; neighbours 5 O at 2.07–2.45 Å
O ×4 at 0.5000 0.0456 0.7500; neighbours 4 Bi at 2.25–2.40 Å
O ×8 at 0.1964 0.3728 0.5799; neighbours 3 Bi at 2.07–2.45 Å
Volume 83.3 Å³ per formula unit, formation energy -135 kcal/mol

### BiO2
Space group I4_1md (No. 109), 24 atoms in the conventional cell
Cell: a = 7.150 Å, c = 7.067 Å
Bi ×4 at 0.5000 0.0000 0.7640; neighbours 6 O at 2.24–2.47 Å
Bi ×4 at 0.5000 0.0000 0.2462; neighbours 6 O at 2.07–2.20 Å
O ×8 at 0.3146 0.0000 0.0203; neighbours 3 Bi at 2.07–2.25 Å
O ×8 at 0.5000 0.3064 0.2243; neighbours 3 Bi at 2.12–2.47 Å
Volume 45.2 Å³ per formula unit, formation energy -64 kcal/mol

### Bi2O3
Space group P4_2/mcm (No. 132), 10 atoms in the conventional cell
Cell: a = 5.411 Å, c = 5.587 Å
Bi ×4 at 0.7612 0.2388 0.5000; neighbours 6 O at 2.30–2.37 Å
O ×4 at 0.0000 0.5000 0.2500; neighbours 4 Bi at 2.37 Å
O ×2 at 0.0000 0.0000 0.2500; neighbours 4 Bi at 2.30 Å
Volume 81.8 Å³ per formula unit, formation energy -114 kcal/mol